# Relaxed crystal structures (calculated, machine-learned potential, ±0.03 eV per atom)

Li3Mn4SnO8
Space group C2/c (No. 15), 64 atoms in the conventional cell
Cell: a = 10.650 Å, b = 6.163 Å, c = 10.533 Å, β = 108.79 °
Li ×4 at 0.5000 0.2524 0.2500; neighbours 6 O at 2.24–2.31 Å
Li ×8 at 0.2671 0.9955 0.2647; neighbours 4 O at 2.04–2.15 Å
Mn ×4 at 0.0000 0.2510 0.2500; neighbours 6 O at 2.16–2.19 Å
Mn ×4 at 0.0000 0.5000 0.5000; neighbours 6 O at 1.93–2.26 Å
Mn ×4 at 0.5000 0.5000 0.0000; neighbours 6 O at 2.18–2.19 Å
Mn ×4 at 0.2500 0.2500 0.0000; neighbours 6 O at 2.17–2.19 Å
Sn ×4 at 0.2500 0.2500 0.5000; neighbours 6 O at 2.06–2.09 Å
O ×8 at 0.6186 0.2287 0.1098; neighbours 2 Mn at 1.99–2.19 Å, 2 Li at 2.06–2.24 Å, 1 Sn at 2.09 Å
O ×8 at 0.1094 0.2767 0.1095; neighbours 4 Mn at 1.93–2.18 Å, 1 Li at 2.04 Å
O ×8 at 0.3614 0.9878 0.1236; neighbours 2 Li at 2.04–2.31 Å, 1 Sn at 2.06 Å, 3 Mn at 2.17–2.26 Å
O ×8 at 0.3676 0.4868 0.6219; neighbours 1 Sn at 2.08 Å, 2 Li at 2.15–2.27 Å, 3 Mn at 2.18–2.19 Å
Volume 163.6 Å³ per formula unit, formation energy -33.67 eV per formula unit

---

LiMnSnO4
Space group P4_322 (No. 95), 28 atoms in the conventional cell
Cell: a = 5.811 Å, c = 9.076 Å
Li ×4 at 0.0000 0.2343 0.0000; neighbours 6 O at 2.00–2.28 Å
Mn ×4 at 0.2370 0.5000 0.2500; neighbours 6 O at 1.90–2.20 Å
Sn ×4 at 0.2600 0.2600 0.6250; neighbours 4 O at 1.95–1.96 Å
O ×8 at 0.0118 0.2622 0.2499; neighbours 1 Mn at 1.90 Å, 1 Sn at 1.95 Å, 2 Li at 2.00–2.28 Å
O ×8 at 0.2627 0.4744 0.0082; neighbours 2 Mn at 1.95–2.20 Å, 1 Sn at 1.96 Å, 1 Li at 2.07 Å
Volume 76.6 Å³ per formula unit, formation energy -13.97 eV per formula unit

---

Li5Mn5Sn2O12
Space group C2 (No. 5), 48 atoms in the conventional cell
Cell: a = 5.299 Å, b = 9.153 Å, c = 10.117 Å, β = 100.96 °
Li ×4 at 0.7534 0.0708 0.2494; neighbours 5 O at 2.10–2.23 Å
Li ×4 at 0.7529 0.9139 0.7541; neighbours 6 O at 2.06–2.32 Å
Li ×2 at 0.5000 0.5855 0.0000; neighbours 6 O at 2.19 Å
Mn ×2 at 0.5000 0.4149 0.5000; neighbours 6 O at 2.16–2.19 Å
Mn ×4 at 0.7527 0.2455 0.7553; neighbours 6 O at 2.15–2.25 Å
Mn ×2 at 0.5000 0.0785 0.5000; neighbours 6 O at 2.16–2.18 Å
Mn ×2 at 0.5000 0.9279 0.0000; neighbours 6 O at 1.98–2.20 Å
Sn ×2 at 0.5000 0.2599 0.0000; neighbours 6 O at 2.04–2.09 Å
Sn ×2 at 0.5000 0.7472 0.5000; neighbours 6 O at 2.06 Å
O ×4 at 0.1131 0.9110 0.8744; neighbours 1 Sn at 2.04 Å, 3 Li at 2.06–2.19 Å, 2 Mn at 2.15–2.20 Å
O ×4 at 0.6385 0.2459 0.3797; neighbours 1 Sn at 2.06 Å, 3 Mn at 2.17–2.25 Å, 2 Li at 2.20–2.23 Å
O ×4 at 0.6002 0.0869 0.8869; neighbours 2 Mn at 1.99–2.22 Å, 1 Sn at 2.08 Å, 3 Li at 2.11–2.32 Å
O ×4 at 0.6171 0.9051 0.3792; neighbours 1 Sn at 2.06 Å, 2 Li at 2.16–2.21 Å, 3 Mn at 2.16–2.19 Å
O ×4 at 0.6239 0.7735 0.8917; neighbours 2 Mn at 1.98–2.19 Å, 1 Sn at 2.09 Å, 2 Li at 2.10–2.21 Å
O ×4 at 0.1147 0.0901 0.3769; neighbours 1 Sn at 2.07 Å, 2 Li at 2.10–2.28 Å, 3 Mn at 2.16–2.19 Å
Volume 240.8 Å³ per formula unit, formation energy -50.78 eV per formula unit

---

Li2Mn3SnO8
Space group C2/c (No. 15), 56 atoms in the conventional cell
Cell: a = 10.294 Å, b = 5.856 Å, c = 10.503 Å, β = 110.01 °
Li ×8 at 0.1840 0.2615 0.3153; neighbours 4 O at 1.96–2.08 Å
Mn ×4 at 0.7500 0.7500 0.0000; neighbours 6 O at 1.93–2.19 Å
Mn ×4 at 0.0000 0.0000 0.0000; neighbours 6 O at 1.91–1.94 Å
Mn ×4 at 0.5000 0.0000 0.5000; neighbours 6 O at 1.90–2.18 Å
Sn ×4 at 0.5000 0.7357 0.7500; neighbours 6 O at 2.03–2.08 Å
O ×8 at 0.0992 0.2512 0.1049; neighbours 3 Mn at 1.90–2.19 Å, 1 Li at 2.08 Å
O ×8 at 0.6212 0.9669 0.8862; neighbours 2 Mn at 1.93–2.01 Å, 1 Li at 1.96 Å, 1 Sn at 2.05 Å
O ×8 at 0.1230 0.9868 0.3959; neighbours 2 Mn at 1.94–1.96 Å, 1 Li at 2.02 Å, 1 Sn at 2.08 Å
O ×8 at 0.3871 0.7174 0.8751; neighbours 2 Mn at 1.91–2.18 Å, 1 Li at 1.97 Å, 1 Sn at 2.03 Å
Volume 148.7 Å³ per formula unit, formation energy -28.94 eV per formula unit

---

# Relaxed crystal structures (±3 kJ/mol per atom)

Li4Mn5Sn3O16
Space group Cm (No. 8), 56 atoms in the conventional cell
Cell: a = 10.342 Å, b = 5.970 Å, c = 9.757 Å, β = 90.02 °
Li ×2 at 0.6761 0.0000 0.1185; neighbours 4 O at 1.94–2.16 Å
Li ×2 at 0.9817 0.0000 0.0054; neighbours 4 O at 1.77–2.02 Å
Li ×2 at 0.9876 0.0000 0.4988; neighbours 4 O at 1.78–1.93 Å
Li ×2 at 0.8412 0.5000 0.6087; neighbours 4 O at 1.90–2.11 Å
Mn ×2 at 0.6684 0.0000 0.4984; neighbours 6 O at 2.12–2.30 Å
Mn ×2 at 0.8328 0.0000 0.7824; neighbours 6 O at 1.91–1.95 Å
Mn ×2 at 0.8361 0.5000 0.0055; neighbours 6 O at 2.12–2.29 Å
Mn ×4 at 0.9176 0.7466 0.2847; neighbours 6 O at 1.90–1.96 Å
Sn ×4 at 0.5863 0.2478 0.7850; neighbours 6 O at 2.02–2.08 Å
Sn ×2 at 0.6700 0.5000 0.2852; neighbours 6 O at 2.04–2.09 Å
O ×4 at 0.5711 0.2642 0.3959; neighbours 2 Mn at 1.93–2.12 Å, 1 Li at 1.93 Å, 1 Sn at 2.05 Å
O ×2 at 0.5176 0.0000 0.6637; neighbours 1 Li at 1.90 Å, 2 Sn at 2.02 Å, 1 Mn at 2.24 Å
O ×2 at 0.6785 0.0000 0.8976; neighbours 1 Mn at 1.95 Å, 2 Sn at 2.08 Å, 1 Li at 2.16 Å
O ×2 at 0.9924 0.0000 0.6807; neighbours 1 Li at 1.78 Å, 1 Mn at 1.93 Å, 2 Sn at 2.06 Å
O ×2 at 0.9922 0.0000 0.1869; neighbours 1 Li at 1.77 Å, 2 Mn at 1.95 Å, 1 Sn at 2.07 Å
O ×4 at 0.7518 0.2212 0.6698; neighbours 2 Mn at 1.91–2.30 Å, 1 Li at 2.00 Å, 1 Sn at 2.05 Å
O ×2 at 0.6526 0.5000 0.9060; neighbours 1 Li at 2.02 Å, 2 Sn at 2.03 Å, 1 Mn at 2.13 Å
O ×2 at 0.8437 0.0000 0.3853; neighbours 1 Li at 1.85 Å, 3 Mn at 1.96–2.12 Å
O ×4 at 0.7683 0.7314 0.1715; neighbours 2 Mn at 1.90–2.24 Å, 1 Li at 1.94 Å, 1 Sn at 2.04 Å
O ×2 at 0.8450 0.5000 0.3921; neighbours 2 Mn at 1.96 Å, 1 Sn at 2.09 Å, 1 Li at 2.11 Å
O ×4 at 0.9153 0.7710 0.8924; neighbours 1 Li at 1.89 Å, 2 Mn at 1.94–2.12 Å, 1 Sn at 2.06 Å
O ×2 at 0.9860 0.5000 0.1788; neighbours 3 Mn at 1.93–2.29 Å, 1 Li at 2.05 Å
Volume 301.2 Å³ per formula unit, formation energy -5495 kJ/mol

Li5Mn3Sn2O10
Space group P1 (No. 1), 20 atoms in the conventional cell
Cell: a = 5.224 Å, b = 5.236 Å, c = 8.090 Å, α = 71.84 °, β = 72.34 °, γ = 79.17 °
Li ×1 at 0.2439 0.4965 0.5856; neighbours 6 O at 2.00–2.36 Å
Li ×1 at 0.3833 0.4762 0.2404; neighbours 5 O at 2.00–2.45 Å
Li ×1 at 0.5050 0.0075 0.4918; neighbours 6 O at 2.06–2.33 Å
Li ×1 at 0.5971 0.5454 0.7600; neighbours 4 O at 1.98–2.16 Å
Li ×1 at 0.7655 0.4961 0.4028; neighbours 6 O at 2.02–2.34 Å
Mn ×1 at 0.9904 0.5012 0.0050; neighbours 6 O at 2.15–2.22 Å
Mn ×1 at 0.6892 0.9900 0.1115; neighbours 6 O at 2.11–2.34 Å
Mn ×1 at 0.3084 0.0017 0.8939; neighbours 6 O at 1.94–2.31 Å
Sn ×1 at 0.0964 0.9801 0.3065; neighbours 6 O at 2.02–2.11 Å
Sn ×1 at 0.9019 0.0224 0.6914; neighbours 6 O at 2.00–2.10 Å
O ×1 at 0.0516 0.7435 0.1587; neighbours 1 Sn at 2.06 Å, 2 Li at 2.15–2.27 Å, 3 Mn at 2.15–2.31 Å
O ×1 at 0.3240 0.2072 0.0581; neighbours 3 Mn at 1.98–2.15 Å, 1 Sn at 2.11 Å, 1 Li at 2.45 Å
O ×1 at 0.1457 0.2250 0.4529; neighbours 4 Li at 2.03–2.28 Å, 2 Sn at 2.05–2.09 Å
O ×1 at 0.2354 0.7771 0.7665; neighbours 2 Mn at 1.94–2.22 Å, 3 Li at 2.04–2.36 Å, 1 Sn at 2.09 Å
O ×1 at 0.4381 0.7485 0.3494; neighbours 4 Li at 2.00–2.16 Å, 1 Sn at 2.02 Å, 1 Mn at 2.14 Å
O ×1 at 0.5632 0.2606 0.6567; neighbours 4 Li at 1.98–2.26 Å, 1 Sn at 2.00 Å, 1 Mn at 2.19 Å
O ×1 at 0.7640 0.2393 0.2492; neighbours 1 Sn at 2.07 Å, 3 Li at 2.10–2.16 Å, 2 Mn at 2.11–2.16 Å
O ×1 at 0.8639 0.7732 0.5490; neighbours 4 Li at 2.05–2.34 Å, 2 Sn at 2.05 Å
O ×1 at 0.6521 0.7817 0.9207; neighbours 3 Mn at 1.98–2.22 Å, 1 Sn at 2.10 Å, 1 Li at 2.16 Å
O ×1 at 0.9808 0.2268 0.8498; neighbours 3 Mn at 1.95–2.34 Å, 1 Sn at 2.07 Å, 1 Li at 2.35 Å
Volume 199.3 Å³ per formula unit, formation energy -4108 kJ/mol